## Crystal structure (calculated, from a machine-learned potential, ±5 kJ/mol per atom)

### Mg4Si7
Space group P1 (No. 1), 22 atoms in the conventional cell
Cell: a = 4.270 Å, b = 6.907 Å, c = 13.426 Å, α = 85.29 °, β = 89.70 °, γ = 89.06 °
Mg ×1 at 0.2056 0.0525 0.9269; neighbours 9 Si at 2.76–3.14 Å, 1 Mg at 3.15 Å
Mg ×1 at 0.2073 0.3647 0.5081; neighbours 4 Si at 2.66–2.71 Å, 8 Mg at 3.14–3.39 Å
Mg ×1 at 0.7371 0.2248 0.3386; neighbours 6 Si at 2.85–3.14 Å, 4 Mg at 3.26–3.51 Å
Mg ×1 at 0.6897 0.5295 0.6576; neighbours 7 Si at 2.82–3.15 Å, 5 Mg at 3.17–3.34 Å
Mg ×1 at 0.1947 0.4946 0.8478; neighbours 10 Si at 2.81–3.12 Å, 3 Mg at 3.15–3.34 Å
Mg ×1 at 0.6859 0.6838 0.1902; neighbours 11 Si at 2.74–3.14 Å, 1 Mg at 3.15 Å
Mg ×1 at 0.6860 0.6905 0.4247; neighbours 7 Si at 2.76–3.06 Å, 6 Mg at 3.15–3.51 Å
Mg ×1 at 0.7299 0.0418 0.5810; neighbours 7 Si at 2.81–3.11 Å, 4 Mg at 3.14–3.39 Å
Si ×1 at 0.6961 0.3179 0.9576; neighbours 3 Si at 2.38 Å, 4 Mg at 2.81–2.87 Å
Si ×1 at 0.6974 0.6613 0.9663; neighbours 4 Si at 2.37–2.42 Å, 3 Mg at 2.92–3.02 Å
Si ×1 at 0.1941 0.6890 0.0485; neighbours 4 Si at 2.41–2.42 Å, 4 Mg at 2.84–3.11 Å
Si ×1 at 0.2017 0.3914 0.1571; neighbours 4 Si at 2.37–2.65 Å, 2 Mg at 2.97–3.02 Å
Si ×1 at 0.1846 0.7333 0.5597; neighbours 2 Si at 2.36–2.41 Å, 6 Mg at 2.69–2.89 Å
Si ×1 at 0.2507 0.0114 0.4409; neighbours 2 Si at 2.35–2.41 Å, 6 Mg at 2.67–2.92 Å
Si ×1 at 0.7101 0.1790 0.1266; neighbours 5 Si at 2.39–2.65 Å, 1 Mg at 2.89 Å
Si ×1 at 0.7118 0.8345 0.8064; neighbours 4 Si at 2.37–2.48 Å, 4 Mg at 3.02–3.14 Å
Si ×1 at 0.2071 0.2133 0.7010; neighbours 3 Si at 2.49–2.50 Å, 7 Mg at 2.71–3.14 Å
Si ×1 at 0.2165 0.9830 0.1325; neighbours 4 Si at 2.34–2.53 Å, 3 Mg at 2.76–3.14 Å
Si ×1 at 0.2269 0.5077 0.3179; neighbours 2 Si at 2.37–2.41 Å, 7 Mg at 2.66–3.06 Å
Si ×1 at 0.7081 0.1943 0.7976; neighbours 4 Si at 2.38–2.50 Å, 5 Mg at 2.86–3.10 Å
Si ×1 at 0.2142 0.8513 0.7197; neighbours 4 Si at 2.36–2.49 Å, 4 Mg at 2.89–3.15 Å
Si ×1 at 0.1370 0.8539 0.2970; neighbours 3 Si at 2.34–2.41 Å, 5 Mg at 2.74–3.14 Å
Volume 197.3 Å³ per formula unit, formation energy 143 kJ/mol